Relaxed crystal structures (computed, ±0.05 eV per atom)

BaCe
Space group P-6m2 (No. 187), 2 atoms in the conventional cell
Cell: a = 3.939 Å, c = 6.541 Å
Ba ×1 at 0.6667 0.3333 0.0000
Ce ×1 at 0.3333 0.6667 0.5000
Volume 87.9 Å³ per formula unit, formation energy 0.53 eV per formula unit

LiGdSe2
Space group P4/mmm (No. 123), 4 atoms in the conventional cell
Cell: a = 4.081 Å, c = 5.568 Å
Li ×1 at 0.5000 0.5000 0.0000
Gd ×1 at 0.0000 0.0000 0.5000
Se ×1 at 0.5000 0.5000 0.5000
Se ×1 at 0.0000 0.0000 0.0000
Volume 92.7 Å³ per formula unit, formation energy -7.38 eV per formula unit